# Relaxed crystal structure (computed, machine-learned potential, ±0.03 eV/atom)

### Li6V2C4SO16
Space group Fd-3 (No. 203), 232 atoms in the conventional cell, origin choice 2
Cell: a = 13.069 Å
Li ×48 at 0.3750 0.3750 0.0902
V ×16 at 0.7500 0.5000 0.7500
C ×32 at 0.2740 0.7740 0.7740
S ×8 at 0.1250 0.6250 0.6250
O ×32 at 0.0598 0.5598 0.5598
O ×96 at 0.2707 0.8447 0.7061
Volume 279.0 Å³ per formula unit, formation energy -1.996 eV/atom


# Relaxed crystal structures (±0.7 kcal/mol per atom)

### ZnC2N6Br4
Space group P-1 (No. 2), 26 atoms in the conventional cell
Cell: a = 5.462 Å, b = 8.405 Å, c = 12.146 Å, α = 96.77 °, β = 94.31 °, γ = 102.07 °
Zn ×2 at 0.5829 0.7889 0.2886; neighbours 4 Br at 2.32–2.50 Å
C ×2 at 0.0203 0.5493 0.3799; neighbours 3 N at 1.22–1.43 Å
C ×2 at 0.0219 0.6878 0.0594; neighbours 3 N at 1.23–1.42 Å
Br ×2 at 0.4949 0.5608 0.1478; neighbours 1 Zn at 2.36 Å
Br ×2 at 0.5915 0.7305 0.4710; neighbours 1 Zn at 2.32 Å
Br ×2 at 0.4059 0.0205 0.2365; neighbours 1 Zn at 2.47 Å, 2 Br at 2.68–2.78 Å
Br ×2 at 0.9137 0.0150 0.2390; neighbours 1 Zn at 2.50 Å, 2 Br at 2.68–2.78 Å
N ×2 at 0.0712 0.6864 0.4342; neighbours 1 C at 1.22 Å
N ×2 at 0.0833 0.4050 0.3261; neighbours 1 N at 1.25 Å, 1 C at 1.43 Å
N ×2 at 0.8536 0.4016 0.3262; neighbours 1 N at 1.25 Å, 1 C at 1.43 Å
N ×2 at 0.0028 0.5979 0.1323; neighbours 1 C at 1.23 Å
N ×2 at 0.1584 0.7796 0.9838; neighbours 1 N at 1.26 Å, 1 C at 1.42 Å
N ×2 at 0.9293 0.7828 0.9833; neighbours 1 N at 1.26 Å, 1 C at 1.42 Å
Volume 269.3 Å³ per formula unit, formation energy 241 kcal/mol

---

### Li2FeSiO4
Space group C222_1 (No. 20), 32 atoms in the conventional cell
Cell: a = 7.290 Å, b = 7.680 Å, c = 6.124 Å
Li ×4 at 0.8240 0.0000 0.5000; neighbours 4 O at 1.95–2.04 Å
Li ×4 at 0.0000 0.6899 0.7500; neighbours 4 O at 1.90–2.01 Å
Fe ×4 at 0.0000 0.6776 0.2500; neighbours 4 O at 1.97–2.01 Å
Si ×4 at 0.8211 0.0000 0.0000; neighbours 4 O at 1.63 Å
O ×8 at 0.6953 0.9941 0.2206; neighbours 1 Si at 1.63 Å, 2 Li at 1.95–2.01 Å, 1 Fe at 2.01 Å
O ×8 at 0.9589 0.8323 0.9983; neighbours 1 Si at 1.63 Å, 2 Li at 1.90–2.04 Å, 1 Fe at 1.97 Å
Volume 85.7 Å³ per formula unit, formation energy -462 kcal/mol

---

### MgSn2O4
Space group Pmmn (No. 59), 28 atoms in the conventional cell, origin choice 2
Cell: a = 6.040 Å, b = 10.957 Å, c = 7.236 Å
Mg ×2 at 0.2500 0.7500 0.0622; neighbours 6 O at 2.05–2.24 Å
Mg ×2 at 0.2500 0.2500 0.7735; neighbours 4 O at 2.03 Å
Sn ×4 at 0.7500 0.0458 0.6211; neighbours 3 O at 2.13 Å
Sn ×4 at 0.0000 0.0000 0.0000; neighbours 6 O at 2.03–2.08 Å
O ×4 at 0.7500 0.1010 0.1082; neighbours 2 Sn at 2.03 Å, 1 Mg at 2.05 Å
O ×4 at 0.7500 0.9200 0.8454; neighbours 3 Sn at 2.07–2.13 Å
O ×8 at 0.0064 0.8694 0.2089; neighbours 2 Mg at 2.03–2.24 Å, 2 Sn at 2.08–2.13 Å
Volume 119.7 Å³ per formula unit, formation energy -315 kcal/mol

---

### Ag2TeO4
Space group C2/c (No. 15), 84 atoms in the conventional cell
Cell: a = 8.964 Å, b = 9.222 Å, c = 13.630 Å, β = 91.48 °
Ag ×4 at 0.5000 0.7791 0.7500; neighbours 2 O at 2.13 Å
Ag ×8 at 0.3261 0.0624 0.6748; neighbours 5 O at 2.30–2.70 Å
Ag ×4 at 0.5000 0.5532 0.2500; neighbours 4 O at 2.36–2.50 Å
Ag ×8 at 0.3679 0.8543 0.9366; neighbours 4 O at 2.26–2.68 Å
Te ×8 at 0.7079 0.2062 0.6038; neighbours 6 O at 1.85–1.98 Å
Te ×4 at 0.5000 0.5000 0.5000; neighbours 6 O at 1.87–1.96 Å
O ×8 at 0.1595 0.1117 0.5479; neighbours 1 Te at 1.87 Å, 3 Ag at 2.26–2.46 Å
O ×8 at 0.3351 0.1544 0.0338; neighbours 2 Te at 1.96–1.98 Å, 1 Ag at 2.68 Å
O ×8 at 0.4140 0.0605 0.8503; neighbours 1 Te at 1.85 Å, 3 Ag at 2.28–2.50 Å
O ×8 at 0.5435 0.6559 0.0947; neighbours 2 Te at 1.95–1.96 Å, 1 Ag at 2.36 Å
O ×8 at 0.1200 0.0753 0.8929; neighbours 2 Te at 1.96 Å, 1 Ag at 2.50 Å
O ×8 at 0.7356 0.2141 0.2750; neighbours 1 Te at 1.87 Å, 3 Ag at 2.13–2.70 Å
Volume 93.9 Å³ per formula unit, formation energy -118 kcal/mol